# Crystal structure (computed, machine-learned potential, ±0.03 eV/atom)

Li4Co5Mn2O12
Space group P2_1 (No. 4), 46 atoms in the conventional cell
Cell: a = 4.894 Å, b = 8.654 Å, c = 9.694 Å, β = 100.72 °
Li ×2 at 0.4932 0.9116 0.2403
Li ×2 at 0.0112 0.9246 0.7621
Li ×2 at 0.7410 0.5812 0.0033
Li ×2 at 0.9906 0.5768 0.7648
Mn ×2 at 0.2506 0.7490 0.0032
Mn ×2 at 0.7496 0.7474 0.4970
Co ×2 at 0.2495 0.9169 0.5003
Co ×2 at 0.7493 0.9206 0.9979
Co ×2 at 0.5038 0.7523 0.7569
Co ×2 at 0.2562 0.5807 0.4982
Co ×2 at 0.9897 0.7360 0.2417
O ×2 at 0.3814 0.9024 0.8909
O ×2 at 0.6162 0.8987 0.6091
O ×2 at 0.6186 0.7680 0.1092
O ×2 at 0.3808 0.7650 0.3890
O ×2 at 0.8841 0.9007 0.3851
O ×2 at 0.1153 0.9047 0.1144
O ×2 at 0.3547 0.5895 0.8865
O ×2 at 0.8837 0.7642 0.8860
O ×2 at 0.6479 0.5863 0.6145
O ×2 at 0.1197 0.7616 0.6118
O ×2 at 0.8665 0.5843 0.3898
O ×2 at 0.1306 0.5891 0.1106
Volume 201.7 Å³ per formula unit, formation energy -1.715 eV/atom

# Crystal structure (±3 kJ/mol per atom)

### Li7Co3Mn2O12
Space group Cm (No. 8), 48 atoms in the conventional cell
Cell: a = 9.559 Å, b = 2.819 Å, c = 14.956 Å, β = 99.17 °
Li ×2 at 0.2494 0.0000 0.9105; neighbours 6 O at 1.97–2.29 Å
Li ×2 at 0.2751 0.5000 0.7637; neighbours 5 O at 2.03–2.05 Å
Li ×2 at 0.2522 0.0000 0.5925; neighbours 6 O at 1.92–2.39 Å
Li ×2 at 0.2425 0.5000 0.4091; neighbours 6 O at 1.99–2.11 Å
Li ×2 at 0.2466 0.0000 0.2459; neighbours 6 O at 2.03–2.12 Å
Li ×2 at 0.2487 0.5000 0.0846; neighbours 6 O at 1.98–2.12 Å
Li ×2 at 0.0047 0.5000 0.8387; neighbours 6 O at 2.04–2.15 Å
Mn ×2 at 0.4988 0.5000 0.9991; neighbours 6 O at 1.77–2.03 Å, 2 Mn at 2.82 Å
Mn ×2 at 0.4916 0.0000 0.4948; neighbours 6 O at 1.83–1.98 Å, 2 Mn at 2.82 Å
Co ×2 at 0.0166 0.0000 0.6862; neighbours 5 O at 1.75–2.10 Å
Co ×2 at 0.4943 0.5000 0.3286; neighbours 6 O at 1.90–1.92 Å
Co ×2 at 0.4996 0.0000 0.1676; neighbours 6 O at 1.90–1.92 Å
O ×2 at 0.3876 0.5000 0.8927; neighbours 1 Mn at 1.77 Å, 5 Li at 1.98–2.05 Å
O ×2 at 0.3833 0.0000 0.7043; neighbours 4 Li at 1.92–2.15 Å, 2 Co at 1.95 Å
O ×2 at 0.3777 0.5000 0.5252; neighbours 2 Mn at 1.88 Å, 3 Li at 1.99–2.20 Å
O ×2 at 0.3843 0.0000 0.3700; neighbours 2 Co at 1.92 Å, 1 Mn at 1.98 Å, 3 Li at 2.10 Å
O ×2 at 0.3897 0.5000 0.2093; neighbours 3 Co at 1.90–1.92 Å, 3 Li at 2.10–2.12 Å
O ×2 at 0.3923 0.0000 0.0488; neighbours 1 Co at 1.90 Å, 2 Mn at 1.95 Å, 3 Li at 2.10–2.29 Å
O ×2 at 0.1144 0.5000 0.9693; neighbours 2 Mn at 1.89 Å, 4 Li at 1.98–2.19 Å
O ×2 at 0.1337 0.0000 0.7891; neighbours 1 Co at 1.75 Å, 5 Li at 1.97–2.09 Å
O ×2 at 0.1027 0.5000 0.6061; neighbours 1 Mn at 1.83 Å, 2 Li at 2.04 Å, 2 Co at 2.10 Å
O ×2 at 0.1007 0.0000 0.4490; neighbours 1 Co at 1.92 Å, 2 Mn at 1.94 Å, 3 Li at 2.11–2.39 Å
O ×2 at 0.1041 0.5000 0.2880; neighbours 3 Co at 1.91 Å, 3 Li at 2.07–2.12 Å
O ×2 at 0.1094 0.0000 0.1270; neighbours 2 Co at 1.91 Å, 3 Li at 2.03–2.11 Å, 1 Mn at 2.03 Å
Volume 199.0 Å³ per formula unit, formation energy -4443 kJ/mol